# Reaction energies between solids at 0 K (computed)

CoS + Rb2S → Rb2CoS2   -16 ± 3 kcal/mol
Ag2S + GeS2 → Ag2GeS3   -5 ± 3 kcal/mol
Sc2S3 + Gd2S3 → 2 GdScS3   0 ± 5 kcal/mol
CsCl + SrCl2 → CsSrCl3   -1 ± 0.8 kcal/mol

---

# Lowest-energy products of mixtures of solids, 0 K

2 CoS + Mo ⟶ 2 Co + MoS2   -113 ± 16 kJ/mol
3 PtF4 + 4 Pr ⟶ 3 Pt + 4 PrF3   -4986 ± 40 kJ/mol
LaF3 + SnF4 ⟶ LaSnF7   -52 ± 6 kJ/mol
GdN + Ca3N2: no products of lower energy found
RbI + ScI3: no products of lower energy found
SrCl2 + Nd: no products of lower energy found
Lu2Se3 + BeSe: no products of lower energy found
Ho2Te3 + SrTe: no products of lower energy found

---

Co2S3 + Sm2S3: no products of lower energy found

TlCl + Hg: no products of lower energy found

Pr2Te3 + Ru: no products of lower energy found

AcBr3 + MgBr2: no products of lower energy found

---

# Polymorphs of CoSO4 (±4 kJ/mol)

a) Cmcm, 65.6 Å³ per formula unit, energy above the lowest 0.0 kJ/mol
   Co: 6 O at 2.01–2.14 Å
   S: 4 O at 1.45–1.49 Å
   O: 1 S at 1.49 Å, 2 Co at 2.14 Å
   O: 1 S at 1.45 Å, 1 Co at 2.01 Å

b) Pnma, 67.3 Å³ per formula unit, energy above the lowest 2.1 kJ/mol
   Co: 6 O at 1.99–2.24 Å
   S: 4 O at 1.46–1.50 Å
   O: 1 S at 1.48 Å, 2 Co at 2.24 Å
   O: 1 S at 1.46 Å, 1 Co at 1.99 Å
   O: 1 S at 1.50 Å, 2 Co at 2.09 Å

---

# Lowest-energy products of mixtures of solids, 0 K

Co2S3 + Lu2S3: no products of lower energy found
BaI2 + TlI: no products of lower energy found
CrBr3 + ZnBr2: no products of lower energy found
PmI3 + RbI: no products of lower energy found
PtSe2 + Ho2Se3: no products of lower energy found
AuF3 + RhF3: no products of lower energy found
Sb2S3 + 6 K = 2 Sb + 3 K2S   -225 ± 9 kcal/mol
WBr6 + HBr: no products of lower energy found

---

# Bond lengths by coordination number

- Co–S: neighbours 2, average length, median 2.16 Å, average length, middle 80% 2.11–2.16 Å, crystals 4, example Tl2CoS2
- Co–S: neighbours 4, average length, median 2.31 Å, average length, middle 80% 2.22–2.35 Å, crystals 68, example Co4Cu10MnSn5S20
- Co–S: neighbours 5, average length, median 2.24 Å, average length, middle 80% 2.20–2.35 Å, crystals 6, example BaCoS2
- Co–S: neighbours 6, average length, median 2.33 Å, average length, middle 80% 2.25–2.51 Å, crystals 114, example Co4CuNiS8

---

# Lowest-energy products of mixtures of solids, 0 K

Co2S3 + PtS: no products of lower energy found
CaCl2 + CCl4: no products of lower energy found
ScF3 + Ru: no products of lower energy found

---

# Polymorphs of CoS2 (±1.9 kJ/mol)

A) R-3m, 46.2 Å³ per formula unit, energy above the lowest 42.4 kJ/mol; a = 3.527 Å, c = 12.865 Å
   Co (0.000, 0.000, 0.000): 6 S at 2.31 Å
   S (0.667, 0.333, 0.752): 1 S at 2.09 Å, 3 Co at 2.31 Å
B) Pa-3, 41.9 Å³ per formula unit, energy above the lowest 0.0 kJ/mol; a = 5.513 Å
   Co (0.000, 0.500, 0.500): 6 S at 2.32 Å
   S (0.390, 0.110, 0.890): 1 S at 2.09 Å, 3 Co at 2.32 Å
C) I-42d, 54.7 Å³ per formula unit, energy above the lowest 147.9 kJ/mol; a = 4.858 Å, c = 9.279 Å
   Co (0.000, 0.500, 0.750): 4 S at 2.09 Å
   S (0.742, 0.750, 0.625): 2 Co at 2.09 Å
D) R3m, 47.4 Å³ per formula unit, energy above the lowest 56.0 kJ/mol; a = 6.272 Å, c = 16.702 Å
   Co (0.333, 0.667, 0.538): 6 S at 2.23–2.25 Å
   Co (0.972, 0.486, 0.376): 6 S at 2.20–2.27 Å
   S (0.173, 0.827, 0.453): 3 Co at 2.25–2.26 Å
   S (0.493, 0.986, 0.622): 3 Co at 2.23 Å
   S (0.667, 0.333, 0.463): 3 Co at 2.20 Å
   S (0.000, 0.000, 0.642): 3 Co at 2.27 Å